Relaxed crystal structures (computed, ±5 kJ/mol per atom)

ZrCr2
Space group Fd-3m (No. 227), 24 atoms in the conventional cell, origin choice 2
Cell: a = 7.178 Å
Zr ×8 at 0.1250 0.6250 0.6250; neighbours 12 Cr at 2.98 Å, 4 Zr at 3.11 Å
Cr ×16 at 0.7500 0.0000 0.2500; neighbours 6 Cr at 2.54 Å, 6 Zr at 2.98 Å
Volume 46.2 Å³ per formula unit, formation energy -21 kJ/mol

Cs
Space group Im-3m (No. 229), 2 atoms in the conventional cell
Cell: a = 5.995 Å
Cs ×2 at 0.5000 0.5000 0.5000; neighbours 14 Cs at 5.19–6.00 Å
Volume 107.7 Å³ per formula unit, formation energy 0 kJ/mol

Cs
Space group P-1 (No. 2), 1 atoms in the conventional cell
Cell: a = 5.405 Å, b = 5.431 Å, c = 5.464 Å, α = 60.52 °, β = 60.94 °, γ = 60.99 °
Cs ×1 at 0.0000 0.0000 0.0000; neighbours 12 Cs at 5.41–5.51 Å
Volume 115.5 Å³ per formula unit, formation energy 0 kJ/mol